Relaxed crystal structures (calculated, ±3 kJ/mol per atom)

### Li4Cu5F17
Space group P-1 (No. 2), 52 atoms in the conventional cell
Cell: a = 6.316 Å, b = 9.045 Å, c = 11.238 Å, α = 101.65 °, β = 96.47 °, γ = 108.15 °
Li ×2 at 0.7458 0.7546 0.0102; neighbours 4 F at 1.80–2.01 Å
Li ×2 at 0.6823 0.9266 0.3528; neighbours 4 F at 1.78–1.95 Å
Li ×2 at 0.2027 0.4202 0.3390; neighbours 4 F at 1.85–1.91 Å
Li ×2 at 0.0769 0.2759 0.5545; neighbours 4 F at 1.82–1.94 Å
Cu ×2 at 0.7772 0.9580 0.6564; neighbours 6 F at 1.80–1.97 Å
Cu ×2 at 0.3392 0.6866 0.6222; neighbours 6 F at 1.81–1.94 Å
Cu ×2 at 0.2464 0.5487 0.8383; neighbours 6 F at 1.80–1.95 Å
Cu ×2 at 0.1950 0.7097 0.1956; neighbours 6 F at 1.80–2.25 Å
Cu ×2 at 0.2769 0.8795 0.9839; neighbours 6 F at 1.80–2.30 Å
F ×2 at 0.9311 0.0178 0.2896; neighbours 1 Cu at 1.80 Å, 1 Li at 1.83 Å
F ×2 at 0.7839 0.8689 0.4942; neighbours 2 Li at 1.82–1.88 Å, 1 Cu at 1.85 Å
F ×2 at 0.6592 0.7410 0.6789; neighbours 1 Li at 1.91 Å, 2 Cu at 1.92–1.95 Å
F ×2 at 0.5398 0.5782 0.8915; neighbours 1 Cu at 1.80 Å, 1 Li at 1.86 Å
F ×2 at 0.5911 0.9060 0.0314; neighbours 1 Li at 1.91 Å, 2 Cu at 1.91 Å
F ×2 at 0.4914 0.7468 0.2479; neighbours 1 Li at 1.78 Å, 1 Cu at 1.80 Å
F ×2 at 0.3612 0.6011 0.4661; neighbours 1 Cu at 1.81 Å, 1 Li at 1.85 Å
F ×2 at 0.2652 0.4817 0.6652; neighbours 2 Cu at 1.94 Å, 1 Li at 1.94 Å
F ×2 at 0.0220 0.1605 0.0631; neighbours 1 Li at 1.80 Å, 1 Cu at 1.80 Å
F ×2 at 0.4461 0.9034 0.6102; neighbours 2 Cu at 1.90–1.97 Å, 1 Li at 1.95 Å
F ×2 at 0.2162 0.6542 0.9936; neighbours 3 Cu at 1.87–2.25 Å
F ×2 at 0.1275 0.3420 0.8647; neighbours 2 Cu at 1.88–1.95 Å, 1 Li at 2.01 Å
F ×2 at 0.3175 0.7485 0.7947; neighbours 3 Cu at 1.90–2.30 Å
F ×2 at 0.0711 0.4955 0.2197; neighbours 1 Li at 1.85 Å, 2 Cu at 1.93 Å
F ×2 at 0.2516 0.9333 0.1851; neighbours 3 Cu at 1.91–2.25 Å
F ×2 at 0.9614 0.3368 0.4216; neighbours 1 Cu at 1.84 Å, 2 Li at 1.84–1.91 Å
F ×2 at 0.1498 0.8395 0.3740; neighbours 2 Cu at 1.86–2.21 Å, 1 Li at 1.86 Å
Volume 293.4 Å³ per formula unit, formation energy −5089 kJ/mol

### MoW2Te2S4
Space group P-6m2 (No. 187), 9 atoms in the conventional cell
Cell: a = 3.257 Å, c = 29.234 Å
Te ×2 at 0.0000 0.0000 0.0651; neighbours 3 Mo at 2.68 Å, 6 Te at 3.26 Å
Mo ×1 at 0.3333 0.6667 0.0000; neighbours 6 Te at 2.68 Å, 6 Mo at 3.26 Å
W ×2 at 0.0000 0.0000 0.7717; neighbours 6 S at 2.43 Å
S ×2 at 0.3333 0.6667 0.7193; neighbours 3 W at 2.43 Å
S ×2 at 0.3333 0.6667 0.1757; neighbours 3 W at 2.43 Å
Volume 268.5 Å³ per formula unit, formation energy −531 kJ/mol